## Relaxed crystal structures (computed, ±0.05 eV/atom)

### ZnMnGa4Se8
Space group C2 (No. 5), 28 atoms in the conventional cell
Cell: a = 7.877 Å, b = 10.835 Å, c = 7.880 Å, β = 90.01 °
Mn ×2 at 0.0000 0.4994 0.0000; neighbours 4 Se at 2.53 Å
Zn ×2 at 0.0000 0.0004 0.5000; neighbours 4 Se at 2.47 Å
Ga ×4 at 0.7507 0.2500 0.7468; neighbours 4 Se at 2.41 Å
Ga ×2 at 0.0000 0.4990 0.5000; neighbours 4 Se at 2.40 Å
Ga ×2 at 0.0000 0.0011 0.0000; neighbours 4 Se at 2.41 Å
Se ×4 at 0.2592 0.6376 0.0108; neighbours 2 Ga at 2.41 Å, 1 Mn at 2.53 Å
Se ×4 at 0.7554 0.6324 0.5132; neighbours 2 Ga at 2.41 Å, 1 Zn at 2.47 Å
Se ×4 at 0.0138 0.3628 0.7396; neighbours 2 Ga at 2.40 Å, 1 Mn at 2.53 Å
Se ×4 at 0.0104 0.8673 0.2457; neighbours 2 Ga at 2.42 Å, 1 Zn at 2.47 Å
Volume 336.3 Å³ per formula unit, formation energy −0.826 eV/atom

---

### Tb3Mn3Ga2Si
Space group P-6 (No. 174), 9 atoms in the conventional cell
Cell: a = 7.045 Å, c = 4.220 Å
Tb ×3 at 0.3357 0.2468 0.5000; neighbours 3 Ga at 2.97–2.99 Å, 2 Si at 2.97 Å, 6 Mn at 3.19–3.36 Å, 6 Tb at 3.63–4.22 Å
Mn ×3 at 0.3388 0.9091 0.0000; neighbours 3 Ga at 2.70–2.76 Å, 1 Si at 2.71 Å, 2 Mn at 2.93 Å, 6 Tb at 3.19–3.36 Å
Ga ×1 at 0.3333 0.6667 0.5000; neighbours 6 Mn at 2.70 Å, 3 Tb at 2.97 Å
Ga ×1 at 0.0000 0.0000 0.0000; neighbours 3 Mn at 2.76 Å, 6 Tb at 2.99 Å
Si ×1 at 0.6667 0.3333 0.0000; neighbours 3 Mn at 2.71 Å, 6 Tb at 2.97 Å
Volume 181.3 Å³ per formula unit, formation energy −0.509 eV/atom

---

### Tm3Mn3Ga2Si
Space group P-62m (No. 189), 9 atoms in the conventional cell
Cell: a = 7.030 Å, c = 4.033 Å
Tm ×3 at 0.4128 0.4128 0.0000; neighbours 1 Si at 2.90 Å, 4 Ga at 2.93 Å, 6 Mn at 3.20–3.23 Å, 6 Tm at 3.67–4.03 Å
Mn ×3 at 0.2346 0.0000 0.5000; neighbours 2 Si at 2.61 Å, 2 Ga at 2.76 Å, 2 Mn at 2.86 Å, 6 Tm at 3.20–3.23 Å
Ga ×2 at 0.6667 0.3333 0.5000; neighbours 3 Mn at 2.76 Å, 6 Tm at 2.93 Å
Si ×1 at 0.0000 0.0000 0.0000; neighbours 6 Mn at 2.61 Å, 3 Tm at 2.90 Å
Volume 172.6 Å³ per formula unit, formation energy −0.490 eV/atom
Same arrangement of atoms: Ho3Mn3Ga2Ge, Tb3Mn3Ga2Si, Er3Mn3Ga2Ge